## Crystal structures (computed, from a machine-learned potential, ±5 kJ/mol per atom)

### Pb3Zr2TiO9
Space group P3m1 (No. 156), 15 atoms in the conventional cell
Cell: a = 5.757 Å, c = 7.149 Å
Zr ×1 at 0.3333 0.6667 0.6788
Zr ×1 at 0.6667 0.3333 0.0242
Ti ×1 at 0.0000 0.0000 0.3530
Pb ×1 at 0.0000 0.0000 0.9052
Pb ×1 at 0.3333 0.6667 0.2251
Pb ×1 at 0.6667 0.3333 0.5606
O ×3 at 0.1674 0.3349 0.4774
O ×3 at 0.5078 0.0156 0.8188
O ×3 at 0.8447 0.6893 0.1600
Volume 205.2 Å³ per formula unit, formation energy -3765 kJ/mol

### RhAgZn2
Space group P4/mmm (No. 123), 4 atoms in the conventional cell
Cell: a = 4.234 Å, c = 3.157 Å
Zn ×2 at 0.0000 0.5000 0.0000
Ag ×1 at 0.0000 0.0000 0.5000
Rh ×1 at 0.5000 0.5000 0.5000
Volume 56.6 Å³ per formula unit, formation energy -115 kJ/mol

### Li2H18SiC6N4
Space group C2/c (No. 15), 496 atoms in the conventional cell
Cell: a = 19.240 Å, b = 12.183 Å, c = 20.558 Å, β = 117.26 °
Volume 267.7 Å³ per formula unit, formation energy -747 kJ/mol

### Ba2Sb2O5
Space group Pnma (No. 62), 36 atoms in the conventional cell
Cell: a = 14.339 Å, b = 6.362 Å, c = 8.025 Å
Ba ×4 at 0.0741 0.2500 0.6258
Ba ×4 at 0.4287 0.7500 0.6247
Sb ×4 at 0.8195 0.2500 0.6324
Sb ×4 at 0.6828 0.7500 0.6154
O ×4 at 0.2812 0.2500 0.6267
O ×8 at 0.9093 0.0262 0.6289
O ×8 at 0.5930 0.5266 0.6210
Volume 183.0 Å³ per formula unit, formation energy -2048 kJ/mol

### Ca2Al2FeSi3O13
Space group P2_1/m (No. 11), 42 atoms in the conventional cell
Cell: a = 8.500 Å, b = 5.688 Å, c = 10.369 Å, β = 91.61 °
Ca ×2 at 0.5655 0.7500 0.6711
Ca ×2 at 0.4027 0.2500 0.6531
Al ×2 at 0.2628 0.7500 0.8562
Al ×2 at 0.1018 0.7500 0.5731
Fe ×2 at 0.5000 0.0000 0.0000
Si ×2 at 0.0632 0.2500 0.6736
Si ×2 at 0.8202 0.2500 0.8443
Si ×2 at 0.8892 0.7500 0.7701
O ×2 at 0.0103 0.2500 0.8263
O ×2 at 0.6178 0.7500 0.9715
O ×2 at 0.7125 0.2500 0.9715
O ×2 at 0.5000 0.0000 0.5000
O ×4 at 0.4057 0.9777 0.8271
O ×2 at 0.0536 0.7500 0.8481
O ×4 at 0.1720 0.0188 0.6437
O ×4 at 0.7729 0.9840 0.7895
O ×2 at 0.9020 0.2500 0.5913
O ×2 at 0.9062 0.7500 0.6172
Volume 250.6 Å³ per formula unit, formation energy -5587 kJ/mol

### Ba3P4O13
Space group P1 (No. 1), 20 atoms in the conventional cell
Cell: a = 6.780 Å, b = 7.186 Å, c = 7.417 Å, α = 92.26 °, β = 106.34 °, γ = 110.26 °
Ba ×1 at 0.9158 0.9771 0.9482
Ba ×1 at 0.2726 0.6859 0.5612
Ba ×1 at 0.6956 0.2047 0.4203
P ×1 at 0.2963 0.2148 0.7031
P ×1 at 0.1886 0.6798 0.0514
P ×1 at 0.8766 0.4204 0.9668
P ×1 at 0.7211 0.7440 0.3834
O ×1 at 0.4574 0.5706 0.2915
O ×1 at 0.3694 0.5720 0.0893
O ×1 at 0.7077 0.8473 0.5610
O ×1 at 0.1484 0.2851 0.5435
O ×1 at 0.2264 0.8242 0.2197
O ×1 at 0.8492 0.2952 0.1211
O ×1 at 0.1889 0.7669 0.8722
O ×1 at 0.8778 0.3095 0.7927
O ×1 at 0.8530 0.6124 0.4230
O ×1 at 0.7556 0.8821 0.2392
O ×1 at 0.3953 0.0831 0.6178
O ×1 at 0.7049 0.5360 0.9221
O ×1 at 0.5262 0.4654 0.7384
Volume 321.5 Å³ per formula unit, formation energy -4623 kJ/mol

## Crystal structures (±0.07 eV per atom)

### MgSi
Space group P2_1/m (No. 11), 8 atoms in the conventional cell
Cell: a = 4.345 Å, b = 5.811 Å, c = 6.146 Å, β = 106.25 °
Mg ×2 at 0.6074 0.7500 0.6419; neighbours 6 Si at 2.76–2.88 Å, 7 Mg at 3.26–3.46 Å
Mg ×2 at 0.7381 0.2500 0.9376; neighbours 6 Si at 2.76–2.88 Å, 5 Mg at 3.26–3.46 Å
Si ×4 at 0.1368 0.0445 0.6966; neighbours 2 Si at 2.39–2.43 Å, 6 Mg at 2.76–2.88 Å
Volume 37.2 Å³ per formula unit, formation energy -0.01 eV per formula unit

### CaWO2
Space group P2_1/m (No. 11), 16 atoms in the conventional cell
Cell: a = 7.744 Å, b = 3.071 Å, c = 8.627 Å, β = 94.54 °
Ca ×2 at 0.7093 0.7500 0.4736; neighbours 6 O at 2.24–2.42 Å
Ca ×2 at 0.9770 0.7500 0.8097; neighbours 7 O at 2.38–2.43 Å
W ×2 at 0.3809 0.7500 0.1963; neighbours 4 O at 1.98–2.18 Å, 3 W at 2.56–2.66 Å
W ×2 at 0.6211 0.2500 0.1117; neighbours 4 O at 2.10–2.23 Å, 3 W at 2.56–2.66 Å
O ×2 at 0.4891 0.7500 0.6570; neighbours 3 W at 2.18–2.23 Å, 3 Ca at 2.39–2.42 Å
O ×2 at 0.1798 0.7500 0.0400; neighbours 2 W at 1.98–2.10 Å, 3 Ca at 2.40–2.43 Å
O ×2 at 0.1797 0.7500 0.3581; neighbours 1 W at 2.17 Å, 4 Ca at 2.24–2.38 Å
O ×2 at 0.7951 0.7500 0.2261; neighbours 2 W at 2.22 Å, 3 Ca at 2.29–2.38 Å
Volume 51.1 Å³ per formula unit, formation energy -9.00 eV per formula unit

### Sm3Pu
Space group P-6m2 (No. 187), 4 atoms in the conventional cell
Cell: a = 3.522 Å, c = 11.414 Å
Sm ×1 at 0.3333 0.6667 0.0000; neighbours 12 Sm at 3.52–3.57 Å
Sm ×2 at 0.0000 0.0000 0.7433; neighbours 3 Pu at 3.44 Å, 9 Sm at 3.52–3.57 Å
Pu ×1 at 0.6667 0.3333 0.5000; neighbours 6 Sm at 3.44 Å, 6 Pu at 3.52 Å
Volume 122.6 Å³ per formula unit, formation energy 0.07 eV per formula unit
Same arrangement of atoms: Nd3Pu

### Pd2CdPb
Space group Fm-3m (No. 225), 16 atoms in the conventional cell
Cell: a = 6.551 Å
Cd ×4 at 0.5000 0.5000 0.5000; neighbours 8 Pd at 2.84 Å, 6 Pb at 3.28 Å
Pd ×8 at 0.2500 0.2500 0.7500; neighbours 4 Cd at 2.84 Å, 4 Pb at 2.84 Å, 6 Pd at 3.28 Å
Pb ×4 at 0.0000 0.0000 0.0000; neighbours 8 Pd at 2.84 Å, 6 Cd at 3.28 Å
Volume 70.3 Å³ per formula unit, formation energy -1.53 eV per formula unit
Same arrangement of atoms: Nb2MoRh, NaPd2Tl, TaRu2Zn, Ta2RuOs

### Na2La2SiS2O12
Space group P1 (No. 1), 114 atoms in the conventional cell
Cell: a = 9.189 Å, b = 9.294 Å, c = 22.413 Å, α = 89.93 °, β = 89.73 °, γ = 60.52 °
Na: neighbours 6 to 8 O at 2.14–3.02 Å
La: neighbours 7 to 9 O at 2.22–3.18 Å
Si: neighbours 4 O at 1.60–1.67 Å
S: neighbours 4 O at 1.45–1.51 Å
O: neighbours 0 to 1 S at 1.45–1.51 Å, 0 to 3 Na at 2.14–3.02 Å, 0 to 2 La at 2.22–3.18 Å, 0 to 1 Si at 1.60–1.67 Å
Volume 277.7 Å³ per formula unit, formation energy -50.12 eV per formula unit

### Na3Mo18O52
Space group P1 (No. 1), 73 atoms in the conventional cell
Cell: a = 8.368 Å, b = 10.254 Å, c = 14.456 Å, α = 102.49 °, β = 102.06 °, γ = 109.06 °
Na: neighbours 5 to 7 O at 2.25–3.01 Å
Mo: neighbours 4 to 7 O at 1.67–2.75 Å, 0 to 1 Mo at 2.64–2.70 Å
O: neighbours 0 to 1 O at 1.35–1.46 Å, 1 to 4 Mo at 1.67–2.75 Å, 0 to 1 Na at 2.25–3.01 Å
Volume 1090.9 Å³ per formula unit, formation energy -120.22 eV per formula unit

### NaNbSi3Ge3S3O24
Space group P1 (No. 1), 105 atoms in the conventional cell
Cell: a = 8.273 Å, b = 8.369 Å, c = 22.262 Å, α = 93.49 °, β = 92.20 °, γ = 119.39 °
Na: neighbours 6 to 8 O at 2.23–3.03 Å
Nb: neighbours 6 O at 1.80–2.27 Å
Si: neighbours 4 O at 1.58–1.66 Å
Ge: neighbours 4 to 6 O at 1.71–2.15 Å
S: neighbours 4 O at 1.42–1.55 Å
O: neighbours 0 to 1 S at 1.42–1.55 Å, 0 to 1 Ge at 1.71–2.15 Å, 0 to 1 Si at 1.58–1.66 Å, 0 to 1 Na at 2.23–3.03 Å, 0 to 1 Nb at 1.80–2.27 Å
Volume 445.4 Å³ per formula unit, formation energy -75.00 eV per formula unit

### TaMoN3
Space group P-1 (No. 2), 20 atoms in the conventional cell
Cell: a = 5.332 Å, b = 7.199 Å, c = 7.441 Å, α = 111.51 °, β = 98.50 °, γ = 101.59 °
Ta ×2 at 0.8967 0.9979 0.8043; neighbours 5 N at 1.94–2.10 Å, 1 Mo at 2.86 Å
Ta ×2 at 0.2496 0.4391 0.0743; neighbours 6 N at 2.01–2.30 Å
Mo ×2 at 0.4460 0.1175 0.6769; neighbours 5 N at 1.85–2.22 Å, 1 Mo at 2.78 Å, 1 Ta at 2.86 Å
Mo ×2 at 0.8931 0.6319 0.4588; neighbours 5 N at 1.87–2.42 Å, 1 Mo at 2.61 Å
N ×2 at 0.6367 0.5762 0.1955; neighbours 2 Ta at 2.01–2.15 Å, 2 Mo at 2.07–2.22 Å
N ×2 at 0.1688 0.7237 0.1285; neighbours 3 Ta at 2.00–2.30 Å, 1 Mo at 2.14 Å
N ×2 at 0.1374 0.4775 0.3408; neighbours 2 Mo at 1.94–1.98 Å, 1 Ta at 2.09 Å
N ×2 at 0.4061 0.1585 0.4444; neighbours 3 Mo at 1.85–2.42 Å, 1 Ta at 2.04 Å
N ×2 at 0.7599 0.8569 0.9623; neighbours 3 Ta at 1.94–2.10 Å
N ×2 at 0.8650 0.1100 0.3825; neighbours 2 Mo at 1.87–1.95 Å, 1 Ta at 2.07 Å
Volume 63.1 Å³ per formula unit, formation energy -1.97 eV per formula unit